Relaxed crystal structures (calculated, from a machine-learned potential, ±0.7 kcal/mol per atom)

### Mg14TiCO16
Space group Pmm2 (No. 25), 32 atoms in the conventional cell
Cell: a = 8.415 Å, b = 8.694 Å, c = 4.140 Å
Mg ×1 at 0.0000 0.5000 0.0027; neighbours 6 O at 1.89–2.22 Å
Mg ×1 at 0.5000 0.0000 0.0025; neighbours 6 O at 1.95–2.22 Å
Mg ×2 at 0.7556 0.5000 0.5023; neighbours 6 O at 2.06–2.19 Å
Mg ×2 at 0.7483 0.0000 0.5039; neighbours 6 O at 2.06–2.18 Å
Mg ×2 at 0.5000 0.7557 0.5022; neighbours 6 O at 2.07–2.22 Å
Mg ×2 at 0.0000 0.7435 0.5032; neighbours 6 O at 2.08–2.29 Å
Mg ×4 at 0.7610 0.7616 0.0018; neighbours 6 O at 2.05–2.28 Å
Ti ×1 at 0.5000 0.5000 0.0023; neighbours 6 O at 1.99–2.13 Å
C ×1 at 0.0000 0.0000 0.0542; neighbours 1 O at 1.33 Å
O ×2 at 0.5000 0.7446 0.0023; neighbours 5 Mg at 2.07–2.22 Å, 1 Ti at 2.13 Å
O ×2 at 0.0000 0.7176 0.0023; neighbours 5 Mg at 1.89–2.09 Å
O ×4 at 0.7517 0.7523 0.5024; neighbours 6 Mg at 2.07–2.19 Å
O ×1 at 0.5000 0.5000 0.5023; neighbours 2 Ti at 2.07 Å, 4 Mg at 2.15–2.22 Å
O ×1 at 0.0000 0.5000 0.5026; neighbours 6 Mg at 2.06–2.12 Å
O ×1 at 0.5000 0.0000 0.5021; neighbours 6 Mg at 2.07–2.12 Å
O ×1 at 0.0000 0.0000 0.3756; neighbours 1 C at 1.33 Å, 4 Mg at 2.18–2.29 Å
O ×2 at 0.7361 0.5000 0.0023; neighbours 1 Ti at 1.99 Å, 5 Mg at 2.08–2.28 Å
O ×2 at 0.7321 0.0000 0.0011; neighbours 5 Mg at 1.95–2.09 Å
Volume 302.9 Å³ per formula unit, formation energy −2054 kcal/mol

---

### MgVC2O6
Space group R3 (No. 146), 30 atoms in the conventional cell
Cell: a = 4.661 Å, c = 16.000 Å
Mg ×3 at 0.6667 0.3333 0.1591; neighbours 6 O at 2.08–2.13 Å
V ×3 at 0.0000 0.0000 0.0057; neighbours 6 O at 2.12–2.14 Å
C ×3 at 0.3333 0.6667 0.2500; neighbours 3 O at 1.28 Å
C ×3 at 0.3333 0.6667 0.0807; neighbours 3 O at 1.28 Å
O ×9 at 0.0382 0.6215 0.2488; neighbours 1 C at 1.28 Å, 1 Mg at 2.13 Å, 1 V at 2.14 Å
O ×9 at 0.3435 0.9465 0.0815; neighbours 1 C at 1.28 Å, 1 Mg at 2.08 Å, 1 V at 2.12 Å
Volume 100.3 Å³ per formula unit, formation energy −467 kcal/mol

---

### Mg6VCO8
Space group Amm2 (No. 38), 32 atoms in the conventional cell
Cell: a = 8.939 Å, b = 5.870 Å, c = 5.831 Å
Mg ×2 at 0.5000 0.0000 0.5057; neighbours 6 O at 2.07–2.32 Å
Mg ×2 at 0.0000 0.0000 0.5176; neighbours 6 O at 2.10–2.22 Å
Mg ×8 at 0.2563 0.2494 0.2551; neighbours 6 O at 2.07–2.36 Å
V ×2 at 0.5000 0.0000 0.0046; neighbours 6 O at 2.07 Å
C ×2 at 0.0000 0.0000 0.0478; neighbours 2 O at 1.35 Å
O ×4 at 0.2676 0.0000 0.0043; neighbours 4 Mg at 2.07 Å, 1 V at 2.08 Å
O ×4 at 0.2403 0.0000 0.5067; neighbours 6 Mg at 2.07–2.32 Å
O ×4 at 0.5000 0.2496 0.2553; neighbours 2 V at 2.07 Å, 4 Mg at 2.07–2.18 Å
O ×4 at 0.0000 0.1844 0.1857; neighbours 1 C at 1.35 Å, 4 Mg at 2.10–2.36 Å
Volume 153.0 Å³ per formula unit, formation energy −922 kcal/mol

---

### MgV2C4O12
Space group P-1 (No. 2), 19 atoms in the conventional cell
Cell: a = 4.363 Å, b = 5.800 Å, c = 7.537 Å, α = 87.70 °, β = 88.08 °, γ = 88.12 °
Mg ×1 at 0.5000 0.0000 0.5000; neighbours 6 O at 2.08–2.16 Å
V ×1 at 0.0000 0.5000 0.5000; neighbours 6 O at 1.98–2.06 Å
V ×1 at 0.5000 0.0000 0.0000; neighbours 6 O at 1.95–2.13 Å
C ×2 at 0.9940 0.1307 0.2478; neighbours 3 O at 1.25–1.31 Å
C ×2 at 0.4934 0.3616 0.7460; neighbours 3 O at 1.26–1.33 Å
O ×2 at 0.8630 0.1967 0.3974; neighbours 1 C at 1.31 Å, 1 V at 2.06 Å, 1 Mg at 2.09 Å
O ×2 at 0.8497 0.1422 0.1077; neighbours 1 C at 1.25 Å, 1 V at 1.97 Å
O ×2 at 0.7453 0.4585 0.7206; neighbours 1 C at 1.26 Å, 1 V at 1.98 Å
O ×2 at 0.7250 0.9437 0.7501; neighbours 1 C at 1.29 Å, 1 V at 2.13 Å, 1 Mg at 2.16 Å
O ×2 at 0.6654 0.6924 0.3932; neighbours 1 C at 1.33 Å, 1 V at 1.98 Å, 1 Mg at 2.08 Å
O ×2 at 0.6125 0.6967 0.1018; neighbours 1 C at 1.26 Å, 1 V at 1.95 Å
Volume 190.4 Å³ per formula unit, formation energy −851 kcal/mol

---

### Mg14VCO16
Space group P4mm (No. 99), 32 atoms in the conventional cell
Cell: a = 8.516 Å, c = 4.147 Å
Mg ×2 at 0.0000 0.5000 0.9971; neighbours 6 O at 2.00–2.12 Å
Mg ×4 at 0.0000 0.2498 0.4980; neighbours 6 O at 2.07–2.16 Å
Mg ×4 at 0.5000 0.2364 0.4951; neighbours 6 O at 2.01–2.32 Å
Mg ×4 at 0.2539 0.2539 0.9985; neighbours 6 O at 2.07–2.16 Å
V ×1 at 0.0000 0.0000 0.9978; neighbours 6 O at 2.07–2.14 Å
C ×1 at 0.5000 0.5000 0.9318; neighbours 1 O at 1.21 Å
O ×4 at 0.2515 0.0000 0.9979; neighbours 5 Mg at 2.07–2.16 Å, 1 V at 2.14 Å
O ×4 at 0.2352 0.5000 0.9984; neighbours 5 Mg at 2.00–2.10 Å
O ×4 at 0.2539 0.2539 0.4980; neighbours 6 Mg at 2.07–2.16 Å
O ×1 at 0.0000 0.0000 0.4978; neighbours 2 V at 2.07 Å, 4 Mg at 2.13 Å
O ×2 at 0.0000 0.5000 0.4976; neighbours 6 Mg at 2.01–2.13 Å
O ×1 at 0.5000 0.5000 0.6397; neighbours 1 C at 1.21 Å, 4 Mg at 2.32 Å
Volume 300.7 Å³ per formula unit, formation energy −2055 kcal/mol
Same arrangement of atoms: RbMg14CO16, CaMg14CO16, Mg14FeCO16, Mg14CdCO16

---

### MgV2C4O12
Space group C2 (No. 5), 38 atoms in the conventional cell
Cell: a = 8.574 Å, b = 8.477 Å, c = 5.608 Å, β = 108.17 °
Mg ×2 at 0.0000 0.4052 0.5000; neighbours 6 O at 2.12–2.16 Å
V ×2 at 0.0000 0.1964 0.0000; neighbours 6 O at 1.95–2.09 Å
V ×2 at 0.0000 0.8022 0.5000; neighbours 6 O at 1.94–2.04 Å
C ×4 at 0.7176 0.4055 0.9813; neighbours 3 O at 1.26–1.31 Å
C ×4 at 0.7119 0.5942 0.4630; neighbours 3 O at 1.25–1.30 Å
O ×4 at 0.8831 0.2135 0.6294; neighbours 1 C at 1.30 Å, 1 V at 2.01 Å, 1 Mg at 2.15 Å
O ×4 at 0.6569 0.4568 0.4527; neighbours 1 C at 1.25 Å, 1 V at 1.95 Å
O ×4 at 0.6664 0.5454 0.9792; neighbours 1 C at 1.26 Å, 1 V at 1.95 Å
O ×4 at 0.8685 0.3721 0.1153; neighbours 1 C at 1.31 Å, 1 V at 2.09 Å, 1 Mg at 2.12 Å
O ×4 at 0.8676 0.6125 0.5531; neighbours 1 C at 1.28 Å, 1 V at 2.04 Å, 1 Mg at 2.16 Å
O ×4 at 0.8704 0.7960 0.1472; neighbours 1 C at 1.27 Å, 1 V at 1.94 Å
Volume 193.6 Å³ per formula unit, formation energy −849 kcal/mol